Crystal structures (calculated, ±0.05 eV per atom)

Nd2Tm
Space group R-3m (No. 166), 9 atoms in the conventional cell
Cell: a = 3.561 Å, c = 26.118 Å
Nd ×6 at 0.6667 0.3333 0.5567
Tm ×3 at 0.3333 0.6667 0.6667
Volume 95.6 Å³ per formula unit, formation energy 0.07 eV per formula unit
Same arrangement of atoms: Nd2Y, Tb2Ce

C2H7NO2S
Space group P-1 (No. 2), 52 atoms in the conventional cell
Cell: a = 5.916 Å, b = 6.191 Å, c = 12.751 Å, α = 82.64 °, β = 76.76 °, γ = 89.58 °
H ×2 at 0.7505 0.3052 0.3665
H ×2 at 0.8175 0.1462 0.4824
H ×2 at 0.8604 0.4364 0.4620
H ×2 at 0.1911 0.1561 0.1095
H ×2 at 0.1838 0.3583 0.9959
H ×2 at 0.4364 0.3335 0.0507
H ×2 at 0.5853 0.6711 0.2118
H ×2 at 0.3846 0.8496 0.2495
H ×2 at 0.5246 0.6548 0.3974
H ×2 at 0.8014 0.7841 0.3376
H ×2 at 0.5569 0.9436 0.3853
H ×2 at 0.6386 0.0001 0.0855
H ×2 at 0.6705 0.1444 0.1937
H ×2 at 0.8772 0.9466 0.1479
C ×2 at 0.8648 0.2902 0.4226
C ×2 at 0.2480 0.3185 0.0694
C ×2 at 0.6148 0.7984 0.3483
C ×2 at 0.6956 0.9900 0.1610
S ×2 at 0.1505 0.2531 0.3504
S ×2 at 0.1316 0.5100 0.1568
N ×2 at 0.2290 0.4623 0.2634
N ×2 at 0.5577 0.8180 0.2403
O ×2 at 0.2985 0.2494 0.4262
O ×2 at 0.1446 0.0555 0.3005
O ×2 at 0.2263 0.7216 0.1043
O ×2 at 0.8806 0.4855 0.1779
Volume 112.7 Å³ per formula unit, formation energy -5.77 eV per formula unit

K7H2P6NO22
Space group P1 (No. 1), 38 atoms in the conventional cell
Cell: a = 6.499 Å, b = 9.610 Å, c = 9.651 Å, α = 75.75 °, β = 73.06 °, γ = 73.62 °
K ×1 at 0.7204 0.5467 0.1636
K ×1 at 0.4991 0.0020 0.0023
K ×1 at 0.7582 0.1507 0.5488
K ×1 at 0.3206 0.2862 0.2789
K ×1 at 0.2855 0.4469 0.8375
K ×1 at 0.2507 0.8378 0.4412
K ×1 at 0.6587 0.7265 0.7368
P ×1 at 0.1829 0.6975 0.0889
P ×1 at 0.0667 0.8592 0.8168
P ×1 at 0.1871 0.1394 0.6997
P ×1 at 0.8243 0.3006 0.9077
P ×1 at 0.9292 0.1381 0.1808
P ×1 at 0.8206 0.8562 0.2979
H ×1 at 0.4658 0.4895 0.4758
H ×1 at 0.2296 0.5197 0.4526
N ×1 at 0.8280 0.4907 0.5274
O ×1 at 0.4008 0.7365 0.0290
O ×1 at 0.0125 0.7955 0.9894
O ×1 at 0.1677 0.5423 0.1106
O ×1 at 0.0661 0.7618 0.2389
O ×1 at 0.2282 0.7449 0.7360
O ×1 at 0.8511 0.9262 0.7775
O ×1 at 0.1886 0.9848 0.8133
O ×1 at 0.1977 0.1152 0.5516
O ×1 at 0.3547 0.2016 0.7248
O ×1 at 0.9424 0.2356 0.7575
O ×1 at 0.6045 0.2643 0.9647
O ×1 at 0.8438 0.4547 0.8870
O ×1 at 0.9921 0.1995 0.0077
O ×1 at 0.7574 0.2507 0.2572
O ×1 at 0.1415 0.0765 0.2258
O ×1 at 0.8175 0.0083 0.1810
O ×1 at 0.6545 0.7906 0.2763
O ×1 at 0.8113 0.8837 0.4445
O ×1 at 0.3845 0.5086 0.4008
O ×1 at 0.6307 0.5064 0.6017
O ×1 at 0.9544 0.5509 0.5550
O ×1 at 0.8929 0.4164 0.4280
Volume 544.3 Å³ per formula unit, formation energy -85.60 eV per formula unit

Cr2FeS4
Space group C2/m (No. 12), 14 atoms in the conventional cell
Cell: a = 12.784 Å, b = 3.435 Å, c = 5.953 Å, β = 117.26 °
Cr ×4 at 0.7404 0.0000 0.2248
Fe ×2 at 0.0000 0.0000 0.5000
S ×4 at 0.6370 0.0000 0.4764
S ×4 at 0.8742 0.0000 0.0461
Volume 116.2 Å³ per formula unit, formation energy -5.69 eV per formula unit

LiVF4
Space group Pnnm (No. 58), 48 atoms in the conventional cell
Cell: a = 10.219 Å, b = 15.124 Å, c = 3.860 Å
Li ×4 at 0.9621 0.6567 0.5000
Li ×4 at 0.2589 0.7303 0.5000
V ×4 at 0.7517 0.4683 0.5000
V ×4 at 0.5563 0.6806 0.5000
F ×4 at 0.7405 0.4652 0.0000
F ×4 at 0.6183 0.5630 0.5000
F ×4 at 0.8787 0.5537 0.5000
F ×4 at 0.1366 0.6350 0.5000
F ×4 at 0.3824 0.6268 0.5000
F ×4 at 0.5627 0.6893 0.0000
F ×4 at 0.7256 0.7317 0.5000
F ×4 at 0.4503 0.7858 0.5000
Volume 74.6 Å³ per formula unit, formation energy -18.92 eV per formula unit

In3Te4
Space group R-3m (No. 166), 21 atoms in the conventional cell
Cell: a = 4.243 Å, c = 40.457 Å
In ×3 at 0.0000 0.0000 0.0000
In ×6 at 0.6667 0.3333 0.9068
Te ×6 at 0.0000 0.0000 0.8708
Te ×6 at 0.0000 0.0000 0.7096
Volume 210.2 Å³ per formula unit, formation energy -2.58 eV per formula unit